# MoB2 polymorphs (computed, from a machine-learned potential, ±0.5 kcal/mol)

a) P6/mmm, 26.2 Å³ per formula unit, energy above the lowest 10.6 kcal/mol
   B: 3 B at 1.74 Å, 6 Mo at 2.41 Å
   Mo: 12 B at 2.41 Å, 8 Mo at 3.02–3.32 Å
b) R-3m, 27.2 Å³ per formula unit, energy above the lowest 0.0 kcal/mol
   B: 3 B at 1.85 Å, 4 Mo at 2.21–2.35 Å
   B: 3 B at 1.74 Å, 6 Mo at 2.33–2.36 Å
   Mo: 10 B at 2.21–2.36 Å, 7 Mo at 3.01–3.15 Å

---

# MoBr3 polymorphs (±7 meV/atom)

1) Pmmn, 112.3 Å³ per formula unit, energy above the lowest 0 meV/atom; a = 6.074 Å, b = 11.315 Å, c = 6.535 Å; origin choice 2
   Mo (0.481, 0.250, 0.745): 6 Br at 2.55–2.60 Å, 1 Mo at 2.81 Å
   Br (0.250, 0.413, 0.908): 2 Mo at 2.55 Å
   Br (0.750, 0.750, 0.581): 2 Mo at 2.55 Å
   Br (0.250, 0.750, 0.946): 2 Mo at 2.60 Å
   Br (0.750, 0.096, 0.591): 2 Mo at 2.59 Å
2) P-62m, 112.2 Å³ per formula unit, energy above the lowest 1 meV/atom; a = 6.531 Å, c = 6.074 Å
   Mo (0.000, 0.000, 0.232): 6 Br at 2.55–2.59 Å, 1 Mo at 2.82 Å
   Br (0.000, 0.326, 0.000): 2 Mo at 2.55 Å
   Br (0.000, 0.691, 0.500): 2 Mo at 2.59 Å

---

# MoCl2O3 polymorphs

a) P2_1, 117.7 Å³ per formula unit, relative energy 0 meV/atom
   Mo: 4 O at 1.67–2.27 Å, 2 Cl at 2.28–2.36 Å
   Cl: 1 Mo at 2.28–2.36 Å
   O: 1 to 2 Mo at 1.67–2.27 Å
b) P2_1/c, 117.2 Å³ per formula unit, relative energy 2 meV/atom
   Mo: 4 O at 1.67–2.27 Å, 2 Cl at 2.28–2.36 Å
   Cl: 1 Mo at 2.28–2.36 Å
   O: 1 to 2 Mo at 1.67–2.27 Å

---

# MoCl6 polymorphs

1) P-31m, 166.8 Å³ per formula unit, energy above the lowest 0 meV/atom; a = 5.934 Å, c = 5.470 Å
   Mo (0.000, 0.000, 0.500): 6 Cl at 2.28 Å
   Cl (0.000, 0.686, 0.259): 1 Mo at 2.28 Å
2) P-3m1, 167.8 Å³ per formula unit, energy above the lowest 1 meV/atom; a = 10.283 Å, c = 5.498 Å
   Mo (0.000, 0.000, 0.500): 6 Cl at 2.28 Å
   Mo (0.333, 0.667, 0.006): 6 Cl at 2.28 Å
   Cl (0.105, 0.209, 0.260): 1 Mo at 2.28 Å
   Cl (0.229, 0.457, 0.766): 1 Mo at 2.28 Å
   Cl (0.438, 0.876, 0.246): 1 Mo at 2.28 Å